# Relaxed crystal structures (calculated, machine-learned potential, ±0.03 eV per atom)

### Ba2AlCr3O8
Space group P2 (No. 3), 14 atoms in the conventional cell
Cell: a = 3.996 Å, b = 3.982 Å, c = 10.715 Å, β = 97.92 °
Ba ×2 at 0.0653 0.4983 0.1718; neighbours 12 O at 2.70–3.39 Å
Al ×1 at 0.0000 0.4006 0.5000; neighbours 4 O at 1.72–1.86 Å
Cr ×2 at 0.6262 0.9955 0.3685; neighbours 6 O at 1.84–2.34 Å
Cr ×1 at 0.5000 0.9987 0.0000; neighbours 6 O at 1.99–2.07 Å
O ×2 at 0.6785 0.5097 0.3835; neighbours 1 Al at 1.72 Å, 2 Cr at 1.95–2.06 Å, 2 Ba at 2.92–3.10 Å
O ×2 at 0.1776 0.0479 0.4159; neighbours 1 Al at 1.86 Å, 3 Cr at 1.94–2.34 Å, 2 Ba at 3.15–3.39 Å
O ×1 at 0.0000 0.9996 0.0000; neighbours 2 Cr at 2.00 Å, 4 Ba at 2.70 Å
O ×2 at 0.5720 0.9996 0.1949; neighbours 2 Cr at 1.84–2.07 Å, 4 Ba at 2.82–2.84 Å
O ×1 at 0.5000 0.4990 0.0000; neighbours 2 Cr at 1.99 Å, 4 Ba at 2.70 Å
Volume 168.9 Å³ per formula unit, formation energy -36.76 eV per formula unit

### Ba2AlCr3O7
Space group P1 (No. 1), 13 atoms in the conventional cell
Cell: a = 3.859 Å, b = 3.977 Å, c = 11.079 Å, α = 85.49 °, β = 85.82 °, γ = 88.17 °
Ba ×1 at 0.4667 0.4599 0.6862; neighbours 10 O at 2.72–3.13 Å
Ba ×1 at 0.5345 0.5412 0.3125; neighbours 10 O at 2.73–3.16 Å
Al ×1 at 0.5010 0.4983 0.9994; neighbours 4 O at 1.82–1.88 Å
Cr ×1 at 0.9368 0.9261 0.8636; neighbours 5 O at 1.90–2.05 Å
Cr ×1 at 0.0674 0.0764 0.1310; neighbours 5 O at 1.95–2.14 Å
Cr ×1 at 0.9993 0.9998 0.5027; neighbours 4 O at 1.95–2.08 Å
O ×1 at 0.9981 0.4991 0.5067; neighbours 2 Cr at 1.99 Å, 4 Ba at 2.75–2.89 Å
O ×1 at 0.4298 0.8667 0.8889; neighbours 1 Al at 1.86 Å, 2 Cr at 1.95–1.98 Å, 2 Ba at 2.86–3.13 Å
O ×1 at 0.5748 0.1326 0.1042; neighbours 1 Al at 1.82 Å, 2 Cr at 1.95–1.98 Å, 2 Ba at 2.92–3.16 Å
O ×1 at 0.8795 0.4132 0.8881; neighbours 1 Al at 1.88 Å, 2 Cr at 1.98–2.05 Å, 2 Ba at 2.83–3.07 Å
O ×1 at 0.1131 0.5889 0.1001; neighbours 1 Al at 1.84 Å, 2 Cr at 2.00–2.05 Å, 2 Ba at 2.95–3.12 Å
O ×1 at 0.9698 0.9608 0.6911; neighbours 2 Cr at 1.90–2.08 Å, 4 Ba at 2.72–2.83 Å
O ×1 at 0.0293 0.0372 0.3255; neighbours 2 Cr at 1.95–2.14 Å, 4 Ba at 2.73–2.83 Å
Volume 169.0 Å³ per formula unit, formation energy -31.73 eV per formula unit

### Ba2Cu2AlF11
Space group P3_2 (No. 145), 48 atoms in the conventional cell
Cell: a = 7.263 Å, c = 14.012 Å
Ba ×3 at 0.5376 0.1896 0.6679; neighbours 12 F at 2.67–3.17 Å
Ba ×3 at 0.1724 0.4965 0.8018; neighbours 13 F at 2.65–3.45 Å
Al ×3 at 0.1691 0.0092 0.8712; neighbours 6 F at 1.76–1.83 Å
Cu ×3 at 0.6447 0.9957 0.8908; neighbours 6 F at 1.88–2.35 Å
Cu ×3 at 0.7926 0.7687 0.7218; neighbours 5 F at 1.87–2.18 Å
F ×3 at 0.6800 0.0900 0.0231; neighbours 2 Cu at 1.93–1.95 Å, 2 Ba at 2.80–2.83 Å
F ×3 at 0.5051 0.7094 0.9291; neighbours 1 Cu at 1.88 Å, 3 Ba at 2.70–3.45 Å
F ×3 at 0.0885 0.4175 0.4849; neighbours 1 Al at 1.80 Å, 1 Cu at 2.29 Å, 2 Ba at 2.65–2.78 Å
F ×3 at 0.5253 0.2464 0.1824; neighbours 1 Cu at 1.89 Å, 3 Ba at 2.72–2.88 Å
F ×3 at 0.9047 0.6250 0.1783; neighbours 1 Al at 1.81 Å, 3 Ba at 2.71–2.96 Å
F ×3 at 0.2604 0.3355 0.0936; neighbours 2 Cu at 1.87–1.92 Å, 2 Ba at 2.83–3.42 Å
F ×3 at 0.2910 0.0263 0.9823; neighbours 1 Al at 1.76 Å, 2 Ba at 2.66–2.94 Å
F ×3 at 0.0314 0.4804 0.0190; neighbours 1 Cu at 1.88 Å, 3 Ba at 2.70–3.19 Å
F ×3 at 0.0099 0.1219 0.9094; neighbours 1 Al at 1.80 Å, 2 Cu at 2.18–2.35 Å, 1 Ba at 2.80 Å
F ×3 at 0.9975 0.0695 0.4168; neighbours 1 Al at 1.83 Å, 1 Cu at 1.93 Å, 2 Ba at 3.17–3.36 Å
F ×3 at 0.9526 0.7452 0.8854; neighbours 1 Al at 1.78 Å, 2 Ba at 2.67–3.17 Å
Volume 213.4 Å³ per formula unit, formation energy -52.77 eV per formula unit

### Ba3Cu2Al2F16
Space group P2_1 (No. 4), 46 atoms in the conventional cell
Cell: a = 7.292 Å, b = 5.283 Å, c = 15.897 Å, β = 96.43 °
Ba ×2 at 0.6878 0.2407 0.6835; neighbours 12 F at 2.67–3.08 Å
Ba ×2 at 0.1651 0.7607 0.6144; neighbours 12 F at 2.60–3.24 Å
Ba ×2 at 0.7458 0.1903 0.9700; neighbours 12 F at 2.58–3.36 Å
Al ×2 at 0.9195 0.6792 0.8405; neighbours 6 F at 1.77–1.83 Å
Al ×2 at 0.6697 0.7337 0.5244; neighbours 6 F at 1.76–1.87 Å
Cu ×2 at 0.7853 0.7112 0.1960; neighbours 6 F at 1.88–2.29 Å
Cu ×2 at 0.5613 0.1879 0.1707; neighbours 5 F at 1.85–2.19 Å
F ×2 at 0.6370 0.0046 0.2690; neighbours 2 Cu at 1.87–2.28 Å, 2 Ba at 2.60–2.92 Å
F ×2 at 0.8980 0.7018 0.9535; neighbours 1 Al at 1.82 Å, 3 Ba at 2.74–2.94 Å
F ×2 at 0.1389 0.8323 0.8616; neighbours 1 Al at 1.79 Å, 1 Cu at 2.29 Å, 1 Ba at 2.82 Å
F ×2 at 0.2085 0.4620 0.1780; neighbours 1 Al at 1.77 Å, 2 Ba at 2.69 Å
F ×2 at 0.4059 0.9973 0.7626; neighbours 2 Cu at 1.95–1.96 Å, 2 Ba at 2.84–3.04 Å
F ×2 at 0.6973 0.7230 0.4157; neighbours 1 Al at 1.76 Å, 3 Ba at 2.70–3.07 Å
F ×2 at 0.4011 0.2437 0.3727; neighbours 1 Al at 1.77 Å, 3 Ba at 2.83–3.15 Å
F ×2 at 0.1866 0.5018 0.4563; neighbours 1 Al at 1.77 Å, 3 Ba at 2.80–2.97 Å
F ×2 at 0.5315 0.4369 0.5076; neighbours 2 Al at 1.84–1.87 Å, 2 Ba at 3.08–3.24 Å
F ×2 at 0.9505 0.6281 0.2913; neighbours 1 Cu at 1.88 Å, 2 Ba at 2.65–2.69 Å
F ×2 at 0.0324 0.3742 0.8659; neighbours 1 Al at 1.83 Å, 1 Cu at 1.94 Å, 2 Ba at 2.97–3.36 Å
F ×2 at 0.7062 0.4983 0.8289; neighbours 1 Al at 1.82 Å, 1 Cu at 2.19 Å, 2 Ba at 2.67–2.76 Å
F ×2 at 0.5002 0.8445 0.9330; neighbours 1 Cu at 1.85 Å, 2 Ba at 2.58–2.62 Å
F ×2 at 0.9428 0.6276 0.7323; neighbours 1 Al at 1.77 Å, 2 Ba at 2.70–2.81 Å
F ×2 at 0.6115 0.8678 0.1107; neighbours 2 Cu at 1.94–2.00 Å, 2 Ba at 2.93–3.06 Å
F ×2 at 0.8571 0.5248 0.5526; neighbours 1 Al at 1.77 Å, 3 Ba at 2.66–2.99 Å
Volume 304.3 Å³ per formula unit, formation energy -81.54 eV per formula unit

### Ba4Cu2Al3F21
Space group P2_12_12_1 (No. 19), 120 atoms in the conventional cell
Cell: a = 5.269 Å, b = 7.287 Å, c = 41.254 Å
Ba ×4 at 0.2444 0.9884 0.3513; neighbours 12 F at 2.63–3.33 Å
Ba ×4 at 0.1720 0.9981 0.5112; neighbours 12 F at 2.58–3.32 Å
Ba ×4 at 0.2706 0.0142 0.1203; neighbours 12 F at 2.64–3.32 Å
Ba ×4 at 0.2478 0.2146 0.2358; neighbours 12 F at 2.72–3.24 Å
Al ×4 at 0.7298 0.9916 0.6803; neighbours 6 F at 1.76–1.86 Å
Al ×4 at 0.2657 0.6852 0.1996; neighbours 6 F at 1.76–1.88 Å
Al ×4 at 0.8394 0.2077 0.0604; neighbours 6 F at 1.77–1.84 Å
Cu ×4 at 0.6743 0.2710 0.5666; neighbours 5 F at 1.86–2.20 Å
Cu ×4 at 0.8053 0.9916 0.9251; neighbours 6 F at 1.88–2.34 Å
F ×4 at 0.4806 0.0033 0.5651; neighbours 1 Al at 1.82 Å, 1 Cu at 2.20 Å, 2 Ba at 2.64–2.76 Å
F ×4 at 0.3544 0.6866 0.5501; neighbours 1 Al at 1.84 Å, 1 Cu at 1.94 Å, 2 Ba at 2.94–3.32 Å
F ×4 at 0.9506 0.1887 0.6831; neighbours 2 Al at 1.85–1.88 Å, 2 Ba at 2.95–3.32 Å
F ×4 at 0.0067 0.6776 0.1046; neighbours 2 Cu at 1.87–2.34 Å, 2 Ba at 2.64–2.89 Å
F ×4 at 0.6008 0.8606 0.3898; neighbours 1 Cu at 1.88 Å, 2 Ba at 2.63–2.65 Å
F ×4 at 0.7643 0.9318 0.8376; neighbours 1 Al at 1.76 Å, 2 Ba at 2.71–2.80 Å
F ×4 at 0.9424 0.9165 0.5680; neighbours 1 Al at 1.77 Å, 2 Ba at 2.68–2.70 Å
F ×4 at 0.9496 0.3522 0.3202; neighbours 2 Al at 1.85 Å, 2 Ba at 2.96–3.33 Å
F ×4 at 0.0118 0.6937 0.3239; neighbours 1 Al at 1.78 Å, 3 Ba at 2.72–3.04 Å
F ×4 at 0.6850 0.8425 0.5173; neighbours 1 Al at 1.82 Å, 3 Ba at 2.75–2.94 Å
F ×4 at 0.1709 0.7347 0.9735; neighbours 1 Cu at 1.86 Å, 2 Ba at 2.58–2.63 Å
F ×4 at 0.9010 0.2636 0.1015; neighbours 1 Al at 1.77 Å, 2 Ba at 2.66–2.77 Å
F ×4 at 0.1457 0.6647 0.0433; neighbours 2 Cu at 1.93–2.00 Å, 2 Ba at 2.95–3.05 Å
F ×4 at 0.0003 0.5582 0.2134; neighbours 1 Al at 1.77 Å, 3 Ba at 2.72–3.01 Å
F ×4 at 0.7136 0.9856 0.7228; neighbours 1 Al at 1.76 Å, 3 Ba at 2.78–3.24 Å
F ×4 at 0.0089 0.3384 0.8218; neighbours 1 Al at 1.77 Å, 3 Ba at 2.77–2.97 Å
F ×4 at 0.5161 0.0273 0.2835; neighbours 1 Al at 1.77 Å, 3 Ba at 2.72–3.15 Å
F ×4 at 0.7600 0.9705 0.1381; neighbours 1 Al at 1.76 Å, 2 Ba at 2.70–2.81 Å
F ×4 at 0.9861 0.2902 0.5918; neighbours 2 Cu at 1.95 Å, 2 Ba at 2.82–3.12 Å
F ×4 at 0.7751 0.6701 0.7661; neighbours 1 Al at 1.76 Å, 3 Ba at 2.81–3.14 Å
F ×4 at 0.3146 0.9217 0.4475; neighbours 1 Al at 1.79 Å, 1 Cu at 2.30 Å, 1 Ba at 2.79 Å
Volume 396.0 Å³ per formula unit, formation energy -110.24 eV per formula unit

### Ba2CuMnAl2F14
Space group C2/c (No. 15), 80 atoms in the conventional cell
Cell: a = 13.579 Å, b = 5.159 Å, c = 14.239 Å, β = 91.92 °
Ba ×8 at 0.8103 0.4429 0.3794; neighbours 12 F at 2.67–3.23 Å
Mn ×4 at 0.5000 0.4291 0.2500; neighbours 8 F at 2.11–2.48 Å
Al ×8 at 0.8812 0.4870 0.1254; neighbours 6 F at 1.77–1.83 Å
Cu ×4 at 0.0000 0.0000 0.0000; neighbours 6 F at 1.89–2.27 Å
F ×8 at 0.5035 0.0786 0.1566; neighbours 1 Al at 1.77 Å, 1 Mn at 2.25 Å, 1 Ba at 2.69 Å
F ×8 at 0.7557 0.4236 0.0932; neighbours 1 Al at 1.78 Å, 3 Ba at 2.67–3.23 Å
F ×8 at 0.8835 0.2131 0.2029; neighbours 1 Al at 1.79 Å, 1 Mn at 2.24 Å, 2 Ba at 2.98–3.17 Å
F ×8 at 0.6308 0.2689 0.4517; neighbours 1 Al at 1.83 Å, 1 Cu at 2.27 Å, 2 Ba at 2.74–2.82 Å
F ×8 at 0.9179 0.3044 0.0241; neighbours 1 Al at 1.81 Å, 1 Cu at 1.96 Å, 1 Ba at 2.81 Å
F ×8 at 0.6584 0.1975 0.2799; neighbours 1 Al at 1.83 Å, 1 Mn at 2.48 Å, 2 Ba at 2.67–2.77 Å
F ×8 at 0.5574 0.4508 0.6215; neighbours 1 Cu at 1.89 Å, 1 Mn at 2.11 Å, 1 Ba at 2.71 Å
Volume 249.2 Å³ per formula unit, formation energy -72.16 eV per formula unit